Mixtures of solids and their lowest-energy products at 0 K (calculated)

UF6 + 3 Mg = U + 3 MgF2
Formation energies (kJ/mol): UF6 -2234.8; Mg 0.0; U 0.0; MgF2 -1127.3.
ΔE = 1×(0.0) + 3×(-1127.3) − 1×(-2234.8) − 3×(0.0) ≈ -1147 ± 19 kJ/mol

Eu2S3 + Gd = 2 EuS + GdS
Formation energies (kJ/mol): Eu2S3 -971; Gd 0; EuS -478; GdS -443.
ΔE = 2×(-478) + 1×(-443) − 1×(-971) − 1×(0) = -428 ± 20 kJ/mol

PaBr5 + ZnBr2: no products of lower energy found

3 Rb2O + 2 Ac = 6 Rb + Ac2O3
Formation energies (kJ/mol): Rb2O -323.9678; Ac 0.0000; Rb 0.0000; Ac2O3 -1765.4114.
ΔE = 6×(0.0000) + 1×(-1765.4114) − 3×(-323.9678) − 2×(0.0000) ≈ -794 ± 20 kJ/mol

Lu2S3 + Co2S3: no products of lower energy found

TlI3 + Pb = TlPbI3
Formation energies (kJ/mol): TlI3 -130; Pb 0; TlPbI3 -303.
ΔE = 1×(-303) − 1×(-130) − 1×(0) = -173 ± 10 kJ/mol

6 HfO2 + 3 K2O = K2HfO3 + K4Hf5O12
Formation energies (kJ/mol): HfO2 -1122.2; K2O -350.1; K2HfO3 -1612.0; K4Hf5O12 -6668.3.
ΔE = 1×(-1612.0) + 1×(-6668.3) − 6×(-1122.2) − 3×(-350.1) ≈ -497 ± 40 kJ/mol

PrN + Ho = Pr + HoN
Formation energies (kJ/mol): PrN -296.66; Ho 0.00; Pr 0.00; HoN -369.20.
ΔE = 1×(0.00) + 1×(-369.20) − 1×(-296.66) − 1×(0.00) ≈ -73 ± 20 kJ/mol

---

3 NbF5 + 5 Y -> 3 Nb + 5 YF3   -32.98 ± 0.5 eV
GdN + SmN: no products of lower energy found
3 CeO2 + 4 Tb -> 3 Ce + 2 Tb2O3   -4.24 ± 0.3 eV
5 Tl2Te + 3 U -> 10 Tl + U3Te5   -5.18 ± 0.7 eV
2 RhBr3 + 3 Eu -> 2 Rh + 3 EuBr2   -17.58 ± 0.2 eV
Bi2S3 + 4 Pd -> PdS + Pd3Bi2S2   -2.04 ± 0.3 eV
Er2O3 + Tb: no products of lower energy found
Li2Te + Ca -> 2 Li + CaTe   -0.18 ± 0.15 eV

---

PbS + Nd2S3: no products of lower energy found
3 FeCl2 + 2 Y -> 3 Fe + 2 YCl3   -10.36 ± 0.2 eV
ReS2 + 2 Sn -> Re + 2 SnS   -0.28 ± 0.17 eV
Co2S3 + Hg: no products of lower energy found

---

GeS + 2 Rb → Ge + Rb2S
Formation energies (kcal/mol): GeS -14; Rb 0; Ge 0; Rb2S -84.
ΔE = 1×(0) + 1×(-84) − 1×(-14) − 2×(0) = -70 ± 3 kcal/mol

CsI + NiI2: no products of lower energy found

MoSe2 + Ce2Se3: no products of lower energy found

---

ThS2 + P2S5 ⟶ S + ThP2S6   -48 ± 80 kJ/mol
SrF2 + Au: no products of lower energy found
HgO + ThO2: no products of lower energy found
MnCl2 + Cd: no products of lower energy found
BaO + Pt: no products of lower energy found
Lu2O3 + CuO: no products of lower energy found

---

Ir2S3 + Dy2S3: no products of lower energy found
CeF4 + VF5: no products of lower energy found
MoF6 + 3 Be ⟶ Mo + 3 BeF2   -15.34 ± 0.2 eV
TmI3 + PrI3: no products of lower energy found